Mixtures of solids and their lowest-energy products at 0 K (calculated)

OsO2 + As2O3: no products of lower energy found
GdN + Ge3N4: no products of lower energy found
CeCl3 + Fe: no products of lower energy found
Sc2O3 + Pd: no products of lower energy found
Nd2O3 + 2 Dy -> 2 Nd + Dy2O3   -0.67 ± 0.14 eV
GdCl3 + Mn: no products of lower energy found
ZnTe + 2 Cs -> Zn + Cs2Te   -2.46 ± 0.15 eV
PrCl3 + ZrCl4: no products of lower energy found
LiF + Mg: no products of lower energy found
Yb2O3 + Pr2O3: no products of lower energy found

Median bond lengths in relaxed crystals

| bond | neighbours | average length, median (Å) | average length, middle 80% (Å) | crystals | example |
| --- | --- | --- | --- | --- | --- |
| Os(VI)–O | 6 | 1.91 | 1.90–1.93 | 6 | Ba2CaOsO6 |

Mixtures of solids and their lowest-energy products at 0 K

OsO2 + 2 Be -> Os + 2 BeO
Formation energies (kcal/mol): OsO2 -68; Be 0; Os 0; BeO -146.
ΔE = 1×(0) + 2×(-146) − 1×(-68) − 2×(0) = -224 ± 2 kcal/mol

CuTe + WTe2: no products of lower energy found

HoBr3 + Fe: no products of lower energy found

KBr + WBr4: no products of lower energy found

ErF3 + ReF7: no products of lower energy found

2 AgF + Sr -> 2 Ag + SrF2
Formation energies (kcal/mol): AgF -48.8; Sr 0.0; Ag 0.0; SrF2 -294.4.
ΔE = 2×(0.0) + 1×(-294.4) − 2×(-48.8) − 1×(0.0) ≈ -197 ± 2 kcal/mol